Relaxed crystal structures (calculated, ±1.2 kcal/mol per atom)

### LuNi2Ge2
Space group I4/mmm (No. 139), 10 atoms in the conventional cell
Cell: a = 3.967 Å, c = 9.786 Å
Lu ×2 at 0.5000 0.5000 0.5000
Ni ×4 at 0.0000 0.5000 0.7500
Ge ×4 at 0.0000 0.0000 0.6251
Volume 77.0 Å³ per formula unit, formation energy -82 kcal/mol

### Lu2NiGe4
Space group Amm2 (No. 38), 14 atoms in the conventional cell
Cell: a = 3.932 Å, b = 3.981 Å, c = 16.129 Å
Lu ×2 at 0.0000 0.5000 0.3927
Lu ×2 at 0.5000 0.0000 0.1050
Ni ×2 at 0.0000 0.5000 0.1823
Ge ×2 at 0.0000 0.5000 0.0413
Ge ×2 at 0.5000 0.0000 0.4435
Ge ×2 at 0.0000 0.0000 0.2595
Ge ×2 at 0.5000 0.5000 0.2587
Volume 126.2 Å³ per formula unit, formation energy -108 kcal/mol

### LuNiGe2
Space group Immm (No. 71), 32 atoms in the conventional cell
Cell: a = 4.076 Å, b = 8.366 Å, c = 15.666 Å
Lu ×4 at 0.5000 0.2399 0.0000
Lu ×4 at 0.0000 0.5000 0.2969
Ni ×8 at 0.0000 0.7506 0.1475
Ge ×8 at 0.0000 0.8424 0.3026
Ge ×4 at 0.0000 0.5000 0.0793
Ge ×4 at 0.0000 0.0000 0.0770
Volume 66.8 Å³ per formula unit, formation energy -66 kcal/mol

---

Relaxed crystal structures (±0.7 kcal/mol per atom)

Lu6Ge4O17
Space group P2/c (No. 13), 54 atoms in the conventional cell
Cell: a = 10.860 Å, b = 6.848 Å, c = 10.497 Å, β = 111.64 °
Lu ×4 at 0.5480 0.2535 0.9732
Lu ×4 at 0.6699 0.5946 0.8048
Lu ×4 at 0.0729 0.1619 0.9268
Ge ×4 at 0.8833 0.3618 0.1033
Ge ×4 at 0.7239 0.0758 0.7703
O ×4 at 0.5147 0.5767 0.8875
O ×4 at 0.7405 0.3247 0.1369
O ×4 at 0.3993 0.0216 0.8882
O ×4 at 0.6551 0.2757 0.8258
O ×2 at 0.0000 0.4708 0.2500
O ×4 at 0.8717 0.8567 0.2521
O ×4 at 0.0548 0.1560 0.4483
O ×4 at 0.7430 0.1123 0.3873
O ×4 at 0.8544 0.4483 0.4866
Volume 362.8 Å³ per formula unit, formation energy -1969 kcal/mol

---

Lu2Ge2O7
Space group Fd-3m (No. 227), 88 atoms in the conventional cell, origin choice 2
Cell: a = 9.773 Å
Lu ×16 at 0.7500 0.7500 0.0000
Ge ×16 at 0.7500 0.7500 0.5000
O ×8 at 0.1250 0.6250 0.6250
O ×48 at 0.6250 0.4219 0.6250
Volume 116.7 Å³ per formula unit, formation energy -761 kcal/mol
Same arrangement of atoms: Lu2V2O7, Er2Pt2O7, Co2Sb2O7, Tm2Ru2O7